Relaxed crystal structures (computed, ±0.05 eV per atom)

K2NdCPO7
Space group P2_1/m (No. 11), 24 atoms in the conventional cell
Cell: a = 5.474 Å, b = 7.236 Å, c = 10.060 Å, β = 91.10 °
K ×4 at 0.2445 0.0206 0.2917
Nd ×2 at 0.7044 0.7500 0.1110
P ×2 at 0.7947 0.2500 0.0715
C ×2 at 0.7550 0.7500 0.3912
O ×2 at 0.2120 0.2500 0.4861
O ×2 at 0.5407 0.7500 0.3336
O ×2 at 0.9369 0.7500 0.3082
O ×4 at 0.6841 0.0756 0.1333
O ×2 at 0.2657 0.7500 0.0798
O ×2 at 0.0754 0.2500 0.0893
Volume 199.2 Å³ per formula unit, formation energy -31.48 eV per formula unit

---

HoAl3C3
Space group P6_3/mmc (No. 194), 14 atoms in the conventional cell
Cell: a = 3.405 Å, c = 17.175 Å
Ho ×2 at 0.0000 0.0000 0.0000
Al ×4 at 0.3333 0.6667 0.1333
Al ×2 at 0.6667 0.3333 0.2500
C ×4 at 0.6667 0.3333 0.0922
C ×2 at 0.3333 0.6667 0.2500
Volume 86.2 Å³ per formula unit, formation energy -3.47 eV per formula unit